Relaxed crystal structures (computed, ±3 kJ/mol per atom)

Na14Ca4Zr4Si7S5O48
Space group P1 (No. 1), 246 atoms in the conventional cell
Cell: a = 9.191 Å, b = 15.756 Å, c = 22.053 Å, α = 90.32 °, β = 90.26 °, γ = 90.63 °
Na: neighbours 5 to 8 O at 2.19–3.05 Å
Ca: neighbours 6 to 8 O at 2.14–3.14 Å
Zr: neighbours 6 O at 1.90–2.41 Å
Si: neighbours 4 O at 1.58–1.69 Å
S: neighbours 4 O at 1.45–1.50 Å
O: neighbours 0 to 1 Si at 1.58–1.69 Å, 0 to 4 Na at 2.19–3.05 Å, 0 to 2 Ca at 2.14–3.14 Å, 0 to 1 S at 1.45–1.50 Å, 0 to 1 Zr at 1.90–2.41 Å
Volume 1064.4 Å³ per formula unit, formation energy -21403 kJ/mol

---

Na8CaZr3Si5SO24
Space group P1 (No. 1), 126 atoms in the conventional cell
Cell: a = 9.156 Å, b = 9.165 Å, c = 22.186 Å, α = 90.33 °, β = 90.40 °, γ = 119.88 °
Na: neighbours 5 to 8 O at 2.19–3.05 Å
Ca: neighbours 6 to 7 O at 2.17–2.88 Å
Zr: neighbours 6 O at 1.94–2.42 Å
Si: neighbours 4 O at 1.58–1.67 Å
S: neighbours 4 O at 1.45–1.49 Å
O: neighbours 0 to 1 S at 1.45–1.49 Å, 0 to 1 Ca at 2.17–2.88 Å, 0 to 4 Na at 2.19–3.05 Å, 0 to 1 Si at 1.58–1.67 Å, 0 to 1 Zr at 1.94–2.42 Å
Volume 538.0 Å³ per formula unit, formation energy -11765 kJ/mol

---

Na4CaZrSi2SO12
Space group P1 (No. 1), 42 atoms in the conventional cell
Cell: a = 9.039 Å, b = 9.119 Å, c = 9.147 Å, α = 60.26 °, β = 60.51 °, γ = 89.93 °
Na ×1 at 0.1799 0.7526 0.1891
Na ×1 at 0.2351 0.0840 0.4992
Na ×1 at 0.3140 0.3949 0.8192
Na ×1 at 0.7644 0.8790 0.4999
Na ×1 at 0.8210 0.6270 0.1155
Na ×1 at 0.6456 0.2545 0.9070
Na ×1 at 0.5255 0.5324 0.0007
Na ×1 at 0.9963 0.0326 0.0037
Ca ×1 at 0.9598 0.6591 0.7045
Ca ×1 at 0.4540 0.1285 0.6972
Zr ×1 at 0.0388 0.3393 0.2888
Zr ×1 at 0.5543 0.8488 0.3038
Si ×1 at 0.2534 0.7332 0.8078
Si ×1 at 0.2314 0.0450 0.2024
Si ×1 at 0.7479 0.5473 0.5034
Si ×1 at 0.7052 0.2311 0.2339
S ×1 at 0.2757 0.4721 0.4548
S ×1 at 0.7768 0.9753 0.7969
O ×1 at 0.0967 0.7990 0.7857
O ×1 at 0.1446 0.5547 0.5254
O ×1 at 0.0485 0.8934 0.4019
O ×1 at 0.5764 0.3907 0.6130
O ×1 at 0.6385 0.0577 0.8082
O ×1 at 0.5030 0.1645 0.4173
O ×1 at 0.8354 0.2139 0.3207
O ×1 at 0.9292 0.5075 0.3641
O ×1 at 0.9525 0.1114 0.6104
O ×1 at 0.4587 0.6014 0.3274
O ×1 at 0.4016 0.9788 0.2133
O ×1 at 0.4019 0.7402 0.5983
O ×1 at 0.7668 0.4280 0.0386
O ×1 at 0.7467 0.5621 0.6729
O ×1 at 0.7461 0.8188 0.7952
O ×1 at 0.2476 0.3039 0.6288
O ×1 at 0.2448 0.0811 0.0046
O ×1 at 0.3502 0.8250 0.8608
O ×1 at 0.1639 0.5171 0.9927
O ×1 at 0.2592 0.4420 0.3171
O ×1 at 0.2450 0.2295 0.1943
O ×1 at 0.7537 0.7399 0.3295
O ×1 at 0.7791 0.9188 0.9781
O ×1 at 0.7306 0.0836 0.1741
Volume 269.8 Å³ per formula unit, formation energy -5512 kJ/mol